Crystal structures (calculated, from a machine-learned potential, ±0.7 kcal/mol per atom)

Tl10MgZr3Mo12O48
Space group R32 (No. 155), 222 atoms in the conventional cell
Cell: a = 10.593 Å, c = 37.738 Å
Mg ×3 at 0.3333 0.6667 0.1667; neighbours 6 O at 2.08 Å
Zr ×3 at 0.0000 0.0000 0.0000; neighbours 6 O at 2.08 Å
Zr ×6 at 0.6667 0.3333 0.0859; neighbours 6 O at 2.04–2.13 Å
Tl ×6 at 0.6667 0.3333 0.2246; neighbours 6 O at 2.77–2.95 Å
Tl ×6 at 0.3333 0.6667 0.2667; neighbours 9 O at 2.89–3.08 Å
Tl ×9 at 0.9611 0.2945 0.1667; neighbours 4 O at 2.80–2.95 Å
Tl ×9 at 0.3909 0.3909 0.0000; neighbours 6 O at 2.86–3.09 Å
Mo ×18 at 0.9444 0.2933 0.2830; neighbours 4 O at 1.72–1.83 Å
Mo ×18 at 0.2988 0.3558 0.2159; neighbours 4 O at 1.73–1.83 Å
O ×18 at 0.6382 0.1630 0.1168; neighbours 1 Mo at 1.83 Å, 1 Zr at 2.04 Å
O ×18 at 0.4996 0.1947 0.0499; neighbours 1 Mo at 1.80 Å, 1 Zr at 2.13 Å
O ×18 at 0.1865 0.0848 0.0312; neighbours 1 Mo at 1.83 Å, 1 Zr at 2.08 Å, 1 Tl at 3.09 Å
O ×18 at 0.0874 0.4396 0.3045; neighbours 1 Mo at 1.74 Å, 2 Tl at 2.89–2.95 Å
O ×18 at 0.3452 0.4012 0.2599; neighbours 1 Mo at 1.73 Å, 2 Tl at 2.86–2.89 Å
O ×18 at 0.9428 0.3380 0.2393; neighbours 1 Mo at 1.72 Å, 2 Tl at 2.80–2.95 Å
O ×18 at 0.4474 0.3645 0.1935; neighbours 1 Mo at 1.75 Å, 1 Tl at 2.77 Å
O ×18 at 0.2508 0.4816 0.1985; neighbours 1 Mo at 1.77 Å, 1 Mg at 2.08 Å, 2 Tl at 2.95–3.08 Å
Volume 1222.5 Å³ per formula unit, formation energy −3465 kcal/mol

MgV5Mo5O25
Space group P1 (No. 1), 36 atoms in the conventional cell
Cell: a = 5.424 Å, b = 6.255 Å, c = 13.850 Å, α = 77.73 °, β = 83.12 °, γ = 80.18 °
Mg ×1 at 0.0373 0.2839 0.8267; neighbours 5 O at 2.00–2.20 Å
V ×1 at 0.7468 0.6086 0.9742; neighbours 6 O at 1.61–2.41 Å
V ×1 at 0.3404 0.6279 0.7737; neighbours 6 O at 1.65–2.64 Å
V ×1 at 0.2661 0.9866 0.5856; neighbours 5 O at 1.60–2.01 Å
V ×1 at 0.8536 0.9745 0.3962; neighbours 6 O at 1.63–2.29 Å
V ×1 at 0.4181 0.9787 0.2120; neighbours 6 O at 1.87–2.11 Å
Mo ×1 at 0.9596 0.0086 0.0227; neighbours 6 O at 1.83–2.19 Å
Mo ×1 at 0.5605 0.0123 0.8170; neighbours 6 O at 1.73–2.22 Å
Mo ×1 at 0.0114 0.5831 0.5726; neighbours 6 O at 1.70–2.37 Å
Mo ×1 at 0.6106 0.5749 0.3664; neighbours 6 O at 1.70–2.25 Å
Mo ×1 at 0.1943 0.5762 0.1664; neighbours 6 O at 1.71–2.17 Å
O ×1 at 0.8875 0.3039 0.9685; neighbours 1 Mo at 1.83 Å, 1 V at 1.94 Å, 1 Mg at 2.05 Å
O ×1 at 0.7184 0.9265 0.9481; neighbours 1 V at 1.93 Å, 2 Mo at 1.95–2.03 Å
O ×1 at 0.5768 0.6795 0.8543; neighbours 2 V at 1.91–1.93 Å, 1 Mo at 2.02 Å
O ×1 at 0.2073 0.9983 0.9157; neighbours 2 Mo at 1.88–2.22 Å, 1 Mg at 2.08 Å
O ×1 at 0.4004 0.3168 0.7973; neighbours 1 V at 1.88 Å, 1 Mo at 1.93 Å, 1 Mg at 2.00 Å
O ×1 at 0.0618 0.6265 0.8358; neighbours 2 V at 1.65–2.41 Å, 1 Mg at 2.20 Å
O ×1 at 0.3697 0.9465 0.7192; neighbours 1 Mo at 1.95 Å, 2 V at 1.95–2.00 Å
O ×1 at 0.2652 0.6608 0.6367; neighbours 1 Mo at 1.90 Å, 2 V at 1.95–2.01 Å
O ×1 at 0.8410 0.0985 0.7638; neighbours 1 Mo at 1.73 Å, 1 Mg at 2.08 Å
O ×1 at 0.1137 0.2937 0.5837; neighbours 1 Mo at 1.78 Å, 1 V at 1.95 Å
O ×1 at 0.7739 0.5792 0.6651; neighbours 1 Mo at 1.70 Å, 1 V at 2.64 Å
O ×1 at 0.0076 0.9174 0.5201; neighbours 2 V at 1.91–1.94 Å, 1 Mo at 2.06 Å
O ×1 at 0.8439 0.6468 0.4503; neighbours 2 Mo at 1.95–1.98 Å, 1 V at 2.03 Å
O ×1 at 0.5110 0.0058 0.5091; neighbours 2 V at 1.60–2.29 Å
O ×1 at 0.7351 0.2919 0.3767; neighbours 1 Mo at 1.77 Å, 1 V at 1.95 Å
O ×1 at 0.3528 0.5686 0.4494; neighbours 2 Mo at 1.70–2.37 Å
O ×1 at 0.5980 0.9098 0.3265; neighbours 2 V at 1.90–1.92 Å, 1 Mo at 2.04 Å
O ×1 at 0.4537 0.6400 0.2436; neighbours 2 Mo at 1.93–2.00 Å, 1 V at 2.05 Å
O ×1 at 0.0960 0.9739 0.3141; neighbours 2 V at 1.63–2.11 Å
O ×1 at 0.2904 0.2923 0.1884; neighbours 1 Mo at 1.73 Å, 1 V at 1.94 Å
O ×1 at 0.9505 0.6025 0.2562; neighbours 2 Mo at 1.71–2.25 Å
O ×1 at 0.2005 0.9244 0.1173; neighbours 2 Mo at 1.89–2.14 Å, 1 V at 1.98 Å
O ×1 at 0.0152 0.6455 0.0533; neighbours 2 Mo at 1.88–2.19 Å, 1 V at 1.99 Å
O ×1 at 0.7042 0.0105 0.1232; neighbours 1 Mo at 1.84 Å, 1 V at 1.87 Å
O ×1 at 0.5207 0.5670 0.0597; neighbours 1 V at 1.61 Å, 1 Mo at 2.17 Å
Volume 450.7 Å³ per formula unit, formation energy −1813 kcal/mol

MgV5Mo5O25
Space group P1 (No. 1), 36 atoms in the conventional cell
Cell: a = 5.488 Å, b = 6.393 Å, c = 13.586 Å, α = 102.23 °, β = 90.38 °, γ = 103.42 °
Mg ×1 at 0.1520 0.3973 0.6451; neighbours 5 O at 2.04–2.16 Å
V ×1 at 0.7762 0.4071 0.0235; neighbours 6 O at 1.63–2.40 Å
V ×1 at 0.3766 0.5997 0.2190; neighbours 6 O at 1.61–2.27 Å
V ×1 at 0.1904 0.4074 0.4053; neighbours 6 O at 1.65–2.34 Å
V ×1 at 0.8241 0.6271 0.5982; neighbours 6 O at 1.64–2.71 Å
V ×1 at 0.4456 0.8236 0.8054; neighbours 6 O at 1.62–2.57 Å
Mo ×1 at 0.0050 0.9802 0.9981; neighbours 6 O at 1.71–2.22 Å
Mo ×1 at 0.5960 0.1911 0.2032; neighbours 6 O at 1.70–2.35 Å
Mo ×1 at 0.9764 0.8159 0.4079; neighbours 6 O at 1.69–2.70 Å
Mo ×1 at 0.6140 0.0423 0.6274; neighbours 6 O at 1.69–2.34 Å
Mo ×1 at 0.2254 0.2460 0.8297; neighbours 6 O at 1.84–2.19 Å
O ×1 at 0.9074 0.7147 0.0188; neighbours 1 Mo at 1.74 Å, 1 V at 1.95 Å
O ×1 at 0.7640 0.1328 0.0718; neighbours 2 Mo at 1.98–2.02 Å, 1 V at 1.99 Å
O ×1 at 0.6199 0.4639 0.1458; neighbours 2 V at 1.88–1.93 Å, 1 Mo at 2.03 Å
O ×1 at 0.2532 0.0890 0.0847; neighbours 2 Mo at 1.71–2.35 Å
O ×1 at 0.4853 0.9112 0.2075; neighbours 1 Mo at 1.76 Å, 1 V at 1.98 Å
O ×1 at 0.1359 0.5253 0.1402; neighbours 2 V at 1.61–2.40 Å
O ×1 at 0.3735 0.3358 0.2820; neighbours 1 Mo at 1.90 Å, 2 V at 1.98–2.04 Å
O ×1 at 0.2361 0.6841 0.3532; neighbours 1 Mo at 1.90 Å, 2 V at 2.00 Å
O ×1 at 0.8591 0.2710 0.2816; neighbours 1 Mo at 1.70 Å, 1 V at 2.34 Å
O ×1 at 0.0840 0.0933 0.4009; neighbours 1 Mo at 1.76 Å, 1 V at 1.94 Å
O ×1 at 0.7331 0.7299 0.3205; neighbours 1 Mo at 1.69 Å, 1 V at 2.27 Å
O ×1 at 0.9263 0.5358 0.4639; neighbours 2 V at 1.92 Å, 1 Mo at 2.05 Å
O ×1 at 0.8200 0.8810 0.5330; neighbours 2 Mo at 1.92–2.00 Å, 1 V at 2.01 Å
O ×1 at 0.3537 0.4507 0.5130; neighbours 2 V at 1.65–2.71 Å, 1 Mg at 2.16 Å
O ×1 at 0.7534 0.3419 0.6175; neighbours 1 V at 1.85 Å, 1 Mo at 1.92 Å, 1 Mg at 2.15 Å
O ×1 at 0.3520 0.9926 0.5516; neighbours 2 Mo at 1.69–2.70 Å
O ×1 at 0.5931 0.7651 0.6785; neighbours 2 V at 1.91 Å, 1 Mo at 2.02 Å
O ×1 at 0.4780 0.1101 0.7638; neighbours 2 Mo at 1.93–2.00 Å, 1 V at 2.00 Å
O ×1 at 0.0889 0.7080 0.6670; neighbours 2 V at 1.64–2.57 Å, 1 Mg at 2.06 Å
O ×1 at 0.3064 0.5145 0.7893; neighbours 1 Mo at 1.87 Å, 1 V at 1.91 Å, 1 Mg at 2.04 Å
O ×1 at 0.0037 0.1496 0.7180; neighbours 2 Mo at 1.84–2.34 Å, 1 Mg at 2.06 Å
O ×1 at 0.1696 0.9325 0.8779; neighbours 2 Mo at 1.87–2.19 Å, 1 V at 1.99 Å
O ×1 at 0.0306 0.2827 0.9403; neighbours 2 Mo at 1.86–2.21 Å, 1 V at 2.00 Å
O ×1 at 0.6693 0.8773 0.8916; neighbours 1 V at 1.62 Å, 1 Mo at 2.22 Å
O ×1 at 0.5392 0.3541 0.9416; neighbours 1 V at 1.63 Å, 1 Mo at 2.17 Å
Volume 452.3 Å³ per formula unit, formation energy −1816 kcal/mol

Mg5V2Mo2O16
Space group P2_1/m (No. 11), 150 atoms in the conventional cell
Cell: a = 10.057 Å, b = 10.303 Å, c = 17.403 Å, β = 90.14 °
Mg ×4 at 0.8840 0.0740 0.4734; neighbours 6 O at 2.02–2.12 Å
Mg ×2 at 0.8819 0.7500 0.8000; neighbours 6 O at 2.07–2.16 Å
Mg ×2 at 0.8868 0.2500 0.3023; neighbours 6 O at 2.05–2.16 Å
Mg ×2 at 0.6342 0.2500 0.1946; neighbours 6 O at 2.01–2.16 Å
Mg ×4 at 0.6356 0.5790 0.5274; neighbours 6 O at 2.01–2.20 Å
Mg ×4 at 0.1144 0.0752 0.0263; neighbours 6 O at 2.02–2.17 Å
Mg ×2 at 0.9493 0.7500 0.2508; neighbours 6 O at 2.06–2.10 Å
Mg ×2 at 0.2150 0.7500 0.2508; neighbours 6 O at 1.99–2.12 Å
Mg ×2 at 0.6360 0.7500 0.6966; neighbours 6 O at 2.04–2.22 Å
Mg ×4 at 0.3646 0.9218 0.9726; neighbours 6 O at 1.99–2.14 Å
Mg ×2 at 0.6830 0.7500 0.2478; neighbours 6 O at 2.02–2.18 Å
V ×4 at 0.1133 0.0258 0.3425; neighbours 4 O at 1.70–1.74 Å
V ×2 at 0.1129 0.7500 0.0613; neighbours 4 O at 1.70–1.75 Å
V ×4 at 0.8609 0.4725 0.1575; neighbours 4 O at 1.70–1.75 Å
V ×2 at 0.1400 0.2500 0.5591; neighbours 4 O at 1.70–1.76 Å
Mo ×4 at 0.3909 0.5325 0.6555; neighbours 4 O at 1.73–1.80 Å
Mo ×4 at 0.6392 0.9705 0.8444; neighbours 4 O at 1.71–1.79 Å
Mo ×2 at 0.3905 0.2500 0.9474; neighbours 4 O at 1.72–1.82 Å
Mo ×2 at 0.6408 0.2500 0.5548; neighbours 4 O at 1.71–1.81 Å
O ×4 at 0.9562 0.3724 0.2128; neighbours 1 V at 1.70 Å, 2 Mg at 2.07–2.12 Å
O ×4 at 0.3249 0.8890 0.2036; neighbours 1 Mo at 1.71 Å, 1 Mg at 1.99 Å
O ×4 at 0.9522 0.8834 0.4640; neighbours 1 V at 1.70 Å, 2 Mg at 2.02–2.09 Å
O ×2 at 0.2188 0.7500 0.5102; neighbours 1 Mo at 1.81 Å, 2 Mg at 2.11 Å
O ×4 at 0.2062 0.5107 0.4233; neighbours 1 V at 1.73 Å, 2 Mg at 2.03–2.12 Å
O ×4 at 0.5364 0.8710 0.7852; neighbours 1 Mo at 1.78 Å, 2 Mg at 2.15–2.22 Å
O ×4 at 0.7078 0.6137 0.0307; neighbours 1 Mo at 1.76 Å, 2 Mg at 2.08–2.11 Å
O ×4 at 0.7930 0.3860 0.9590; neighbours 1 V at 1.73 Å, 2 Mg at 2.02–2.17 Å
O ×2 at 0.4651 0.7500 0.9894; neighbours 1 Mo at 1.82 Å, 2 Mg at 2.06 Å
O ×4 at 0.7902 0.6248 0.7152; neighbours 1 V at 1.73 Å, 2 Mg at 2.04–2.16 Å
O ×4 at 0.4615 0.1191 0.3732; neighbours 1 Mo at 1.80 Å, 2 Mg at 2.03–2.06 Å
O ×4 at 0.9186 0.3850 0.7047; neighbours 1 V at 1.70 Å, 2 Mg at 2.07 Å
O ×4 at 0.1786 0.1143 0.7958; neighbours 1 V at 1.72 Å, 2 Mg at 2.06–2.11 Å
O ×4 at 0.7069 0.0004 0.4267; neighbours 1 Mo at 1.76 Å, 2 Mg at 2.07–2.10 Å
O ×4 at 0.5720 0.6100 0.2971; neighbours 1 Mo at 1.73 Å, 1 Mg at 2.02 Å
O ×4 at 0.2827 0.8892 0.8703; neighbours 1 V at 1.75 Å, 2 Mg at 1.99–2.01 Å
O ×2 at 0.4280 0.2500 0.8508; neighbours 1 Mo at 1.72 Å, 1 Mg at 2.04 Å
O ×2 at 0.0804 0.7500 0.1570; neighbours 1 V at 1.70 Å, 2 Mg at 2.10–2.12 Å
O ×2 at 0.3174 0.7500 0.3498; neighbours 1 Mo at 1.71 Å, 1 Mg at 2.00 Å
O ×2 at 0.9727 0.7500 0.0015; neighbours 1 V at 1.75 Å, 2 Mg at 2.06 Å
O ×2 at 0.2808 0.2500 0.4990; neighbours 1 V at 1.76 Å, 2 Mg at 2.01 Å
O ×2 at 0.8198 0.7500 0.3451; neighbours 1 V at 1.72 Å, 2 Mg at 2.10–2.18 Å
O ×4 at 0.7109 0.1322 0.2875; neighbours 1 Mo at 1.76 Å, 2 Mg at 2.16 Å
O ×4 at 0.7835 0.8803 0.8735; neighbours 1 Mo at 1.79 Å, 2 Mg at 2.07–2.10 Å
O ×4 at 0.4604 0.6120 0.4641; neighbours 1 Mo at 1.78 Å, 2 Mg at 2.10–2.20 Å
O ×4 at 0.9515 0.5023 0.0766; neighbours 1 V at 1.71 Å, 2 Mg at 2.02–2.05 Å
O ×4 at 0.9721 0.3896 0.3704; neighbours 1 V at 1.74 Å, 2 Mg at 2.04 Å
O ×4 at 0.4611 0.5085 0.0741; neighbours 1 Mo at 1.79 Å, 2 Mg at 2.13 Å
Volume 300.5 Å³ per formula unit, formation energy −1508 kcal/mol

MgVMoO5
Space group P1 (No. 1), 8 atoms in the conventional cell
Cell: a = 3.792 Å, b = 3.836 Å, c = 6.304 Å, α = 81.20 °, β = 87.76 °, γ = 89.16 °
Mg ×1 at 0.4885 0.3130 0.0432; neighbours 5 O at 1.97–2.20 Å
V ×1 at 0.0623 0.2069 0.6940; neighbours 6 O at 1.69–2.13 Å
Mo ×1 at 0.9740 0.8150 0.3102; neighbours 6 O at 1.94–2.18 Å
O ×1 at 0.9891 0.1769 0.0085; neighbours 2 Mg at 1.97–2.00 Å, 1 V at 1.98 Å, 1 Mo at 2.18 Å
O ×1 at 0.5022 0.2127 0.7229; neighbours 2 V at 1.69–2.13 Å, 1 Mg at 2.11 Å
O ×1 at 0.9948 0.2854 0.3865; neighbours 2 Mo at 1.94–2.02 Å, 1 V at 1.94 Å
O ×1 at 0.0009 0.7264 0.6293; neighbours 2 V at 1.97–1.98 Å, 1 Mo at 1.99 Å
O ×1 at 0.4882 0.7636 0.2055; neighbours 2 Mo at 2.00–2.05 Å, 2 Mg at 2.14–2.20 Å
Volume 90.6 Å³ per formula unit, formation energy −410 kcal/mol

MgV2Mo2O10
Space group P-4 (No. 81), 15 atoms in the conventional cell
Cell: a = 6.475 Å, c = 5.667 Å
Mg ×1 at 0.5000 0.5000 0.5000; neighbours 4 O at 1.97 Å
V ×2 at 0.5000 0.0000 0.3107; neighbours 5 O at 1.60–1.96 Å
Mo ×1 at 0.0000 0.0000 0.0000; neighbours 4 O at 1.76 Å
Mo ×1 at 0.5000 0.5000 0.0000; neighbours 4 O at 1.89 Å
O ×4 at 0.7810 0.9959 0.1832; neighbours 1 Mo at 1.76 Å, 1 V at 1.96 Å
O ×4 at 0.5036 0.2966 0.2404; neighbours 1 Mo at 1.89 Å, 1 V at 1.96 Å, 1 Mg at 1.97 Å
O ×2 at 0.5000 0.0000 0.5929; neighbours 1 V at 1.60 Å
Volume 237.6 Å³ per formula unit, formation energy −733 kcal/mol

MgV5Mo5O25
Space group P1 (No. 1), 36 atoms in the conventional cell
Cell: a = 5.457 Å, b = 6.222 Å, c = 13.918 Å, α = 77.96 °, β = 83.14 °, γ = 79.62 °
Mg ×1 at 0.4656 0.2651 0.0234; neighbours 5 O at 2.01–2.33 Å
V ×1 at 0.7560 0.6240 0.9679; neighbours 6 O at 1.65–2.38 Å
V ×1 at 0.3619 0.6175 0.7784; neighbours 6 O at 1.62–2.49 Å
V ×1 at 0.2317 0.9831 0.5949; neighbours 6 O at 1.60–2.39 Å
V ×1 at 0.8501 0.9751 0.3975; neighbours 6 O at 1.63–2.49 Å
V ×1 at 0.4091 0.9739 0.2127; neighbours 6 O at 1.88–2.14 Å
Mo ×1 at 0.9725 0.0094 0.0171; neighbours 6 O at 1.76–2.10 Å
Mo ×1 at 0.6168 0.0155 0.7915; neighbours 5 O at 1.68–2.03 Å
Mo ×1 at 0.9912 0.5861 0.5765; neighbours 6 O at 1.69–2.41 Å
Mo ×1 at 0.6001 0.5748 0.3729; neighbours 6 O at 1.69–2.30 Å
Mo ×1 at 0.1815 0.5856 0.1708; neighbours 6 O at 1.70–2.33 Å
O ×1 at 0.8201 0.3171 0.9853; neighbours 1 V at 1.85 Å, 1 Mo at 1.93 Å, 1 Mg at 2.01 Å
O ×1 at 0.7826 0.9468 0.9146; neighbours 2 Mo at 1.97–2.00 Å, 1 V at 2.02 Å
O ×1 at 0.6165 0.6857 0.8446; neighbours 2 V at 1.90 Å, 1 Mo at 2.03 Å
O ×1 at 0.2593 0.0876 0.9636; neighbours 1 Mo at 1.76 Å, 1 Mg at 2.06 Å
O ×1 at 0.4965 0.2986 0.7924; neighbours 1 Mo at 1.77 Å, 1 V at 1.97 Å
O ×1 at 0.1331 0.5961 0.8632; neighbours 2 V at 1.62–2.38 Å
O ×1 at 0.3601 0.9453 0.7285; neighbours 1 Mo at 1.90 Å, 2 V at 2.01 Å
O ×1 at 0.2220 0.6578 0.6515; neighbours 1 Mo at 1.89 Å, 2 V at 1.96–2.02 Å
O ×1 at 0.8624 0.0196 0.7058; neighbours 1 Mo at 1.68 Å, 1 V at 2.39 Å
O ×1 at 0.1061 0.3006 0.5818; neighbours 1 Mo at 1.76 Å, 1 V at 1.95 Å
O ×1 at 0.7289 0.5851 0.6549; neighbours 1 Mo at 1.69 Å, 1 V at 2.49 Å
O ×1 at 0.9859 0.9167 0.5228; neighbours 2 V at 1.92 Å, 1 Mo at 2.03 Å
O ×1 at 0.8484 0.6454 0.4465; neighbours 2 Mo at 1.95–1.99 Å, 1 V at 2.02 Å
O ×1 at 0.4779 0.9845 0.5198; neighbours 2 V at 1.60–2.49 Å
O ×1 at 0.7049 0.2840 0.3891; neighbours 1 Mo at 1.77 Å, 1 V at 1.93 Å
O ×1 at 0.3482 0.5886 0.4564; neighbours 2 Mo at 1.69–2.41 Å
O ×1 at 0.6090 0.9061 0.3222; neighbours 2 V at 1.91–1.93 Å, 1 Mo at 2.04 Å
O ×1 at 0.4363 0.6273 0.2501; neighbours 2 Mo at 1.96 Å, 1 V at 2.09 Å
O ×1 at 0.0998 0.9952 0.3217; neighbours 2 V at 1.63–2.14 Å
O ×1 at 0.3094 0.2993 0.1631; neighbours 1 Mo at 1.81 Å, 1 V at 2.00 Å, 1 Mg at 2.06 Å
O ×1 at 0.9434 0.5530 0.2601; neighbours 2 Mo at 1.70–2.30 Å
O ×1 at 0.1484 0.9152 0.1436; neighbours 1 V at 1.93 Å, 2 Mo at 1.99–2.03 Å
O ×1 at 0.0113 0.6612 0.0531; neighbours 2 Mo at 1.91–2.10 Å, 1 V at 2.01 Å
O ×1 at 0.6574 0.9928 0.1065; neighbours 1 V at 1.88 Å, 1 Mo at 2.00 Å, 1 Mg at 2.03 Å
O ×1 at 0.4974 0.6221 0.0430; neighbours 1 V at 1.65 Å, 1 Mo at 2.33 Å, 1 Mg at 2.33 Å
Volume 452.9 Å³ per formula unit, formation energy −1813 kcal/mol

MgVMoO5
Space group Cm (No. 8), 16 atoms in the conventional cell
Cell: a = 9.330 Å, b = 3.973 Å, c = 6.481 Å, β = 132.56 °
Mg ×2 at 0.4358 0.5000 0.0091; neighbours 6 O at 1.98–2.24 Å
V ×2 at 0.7336 0.0000 0.3595; neighbours 6 O at 1.81–2.18 Å
Mo ×2 at 0.1428 0.0000 0.6388; neighbours 6 O at 1.76–2.08 Å
O ×2 at 0.8671 0.0000 0.2480; neighbours 1 V at 1.81 Å, 1 Mg at 2.04 Å, 1 Mo at 2.05 Å
O ×2 at 0.7026 0.5000 0.3824; neighbours 1 Mg at 1.98 Å, 2 V at 2.03 Å, 1 Mo at 2.08 Å
O ×2 at 0.9263 0.5000 0.9768; neighbours 1 Mo at 1.99 Å, 2 Mg at 1.99 Å, 1 V at 2.18 Å
O ×2 at 0.0172 0.0000 0.7538; neighbours 1 Mo at 1.76 Å, 1 V at 2.09 Å, 1 Mg at 2.24 Å
O ×2 at 0.1693 0.5000 0.6193; neighbours 2 Mo at 2.02 Å, 1 Mg at 2.02 Å, 1 V at 2.14 Å
Volume 88.5 Å³ per formula unit, formation energy −429 kcal/mol